# Relaxed crystal structures (computed, ±0.07 eV/atom)

### Li5Mn2P3O12
Space group P-1 (No. 2), 44 atoms in the conventional cell
Cell: a = 8.336 Å, b = 8.351 Å, c = 9.320 Å, α = 116.43 °, β = 90.16 °, γ = 119.91 °
Li ×2; neighbours 4 O at 1.89–2.03 Å
Li ×2; neighbours 4 O at 1.91–1.95 Å
Li ×2; neighbours 4 O at 1.87–2.08 Å
Li ×2; neighbours 4 O at 1.95–2.09 Å
Li ×2; neighbours 5 O at 1.99–2.34 Å
Mn ×2; neighbours 6 O at 2.08–2.32 Å
Mn ×2; neighbours 6 O at 2.13–2.25 Å
P ×2; neighbours 4 O at 1.52–1.55 Å
P ×2; neighbours 4 O at 1.52–1.55 Å
P ×2; neighbours 4 O at 1.52–1.55 Å
O ×2; neighbours 1 P at 1.55 Å, 2 Li at 1.89–2.08 Å, 1 Mn at 2.19 Å
O ×2; neighbours 1 P at 1.53 Å, 2 Li at 1.99–2.11 Å, 1 Mn at 2.24 Å
O ×2; neighbours 1 P at 1.54 Å, 2 Li at 1.95–2.13 Å, 1 Mn at 2.22 Å
O ×2; neighbours 1 P at 1.55 Å, 2 Li at 1.91–2.03 Å, 1 Mn at 2.19 Å
O ×2; neighbours 1 P at 1.52 Å, 1 Li at 1.87 Å, 1 Mn at 2.17 Å
O ×2; neighbours 1 P at 1.55 Å, 2 Li at 1.90–1.95 Å, 1 Mn at 2.25 Å
O ×2; neighbours 1 P at 1.55 Å, 2 Li at 1.93–2.09 Å, 1 Mn at 2.32 Å
O ×2; neighbours 1 P at 1.52 Å, 1 Li at 2.08 Å, 1 Mn at 2.08 Å
O ×2; neighbours 1 P at 1.53 Å, 2 Li at 1.92–2.34 Å, 1 Mn at 2.17 Å
O ×2; neighbours 1 P at 1.54 Å, 2 Li at 1.95–2.08 Å, 1 Mn at 2.15 Å
O ×2; neighbours 1 P at 1.55 Å, 2 Li at 1.99–2.14 Å, 1 Mn at 2.20 Å
O ×2; neighbours 1 P at 1.52 Å, 1 Li at 1.88 Å, 1 Mn at 2.13 Å
Volume 241.0 Å³ per formula unit, formation energy -2.577 eV/atom

### KRuO2
Space group Fd-3m (No. 227), 64 atoms in the conventional cell
Cell: a = 9.230 Å
K ×16; neighbours 6 O at 2.56 Å
Ru ×16; neighbours 6 O at 2.10 Å
O ×32; neighbours 3 Ru at 2.10 Å, 3 K at 2.56 Å
Volume 49.2 Å³ per formula unit, formation energy -1.125 eV/atom
Same arrangement of atoms: TlTcO2

### C2H5N3S2
Space group P2_1 (No. 4), 48 atoms in the conventional cell
Cell: a = 4.137 Å, b = 10.310 Å, c = 12.228 Å, β = 91.82 °
H ×2; neighbours 1 N at 1.01 Å
H ×2; neighbours 1 N at 1.02 Å
H ×2; neighbours 1 N at 1.02 Å
H ×2; neighbours 1 N at 1.01 Å
H ×2; neighbours 1 N at 1.02 Å
H ×2; neighbours 1 N at 1.01 Å
H ×2; neighbours 1 N at 1.01 Å
H ×2; neighbours 1 N at 1.02 Å
H ×2; neighbours 1 N at 1.01 Å
H ×2; neighbours 1 N at 1.02 Å
C ×2; neighbours 3 N at 1.31–1.36 Å
C ×2; neighbours 1 N at 1.39 Å, 2 S at 1.67–1.71 Å
C ×2; neighbours 3 N at 1.31–1.36 Å
C ×2; neighbours 1 N at 1.39 Å, 2 S at 1.67–1.71 Å
S ×2; neighbours 1 C at 1.71 Å
S ×2; neighbours 1 C at 1.67 Å
S ×2; neighbours 1 C at 1.71 Å
S ×2; neighbours 1 C at 1.67 Å
N ×2; neighbours 2 H at 1.01 Å, 1 C at 1.32 Å
N ×2; neighbours 1 H at 1.02 Å, 2 C at 1.36–1.39 Å
N ×2; neighbours 2 H at 1.01 Å, 1 C at 1.31 Å
N ×2; neighbours 2 H at 1.01 Å, 1 C at 1.32 Å
N ×2; neighbours 1 H at 1.02 Å, 2 C at 1.36–1.39 Å
N ×2; neighbours 2 H at 1.01 Å, 1 C at 1.31 Å
Volume 130.3 Å³ per formula unit, formation energy -0.099 eV/atom

### TbBH4
Space group Imm2 (No. 44), 36 atoms in the conventional cell
Cell: a = 4.006 Å, b = 11.926 Å, c = 5.661 Å
Tb ×2; neighbours 12 H at 2.29–2.38 Å, 6 B at 2.83 Å
Tb ×4; neighbours 12 H at 2.27–2.46 Å, 6 B at 2.77–2.85 Å
B ×2; neighbours 4 H at 1.27 Å, 6 Tb at 2.77–2.83 Å
B ×4; neighbours 4 H at 1.25 Å, 6 Tb at 2.83–2.85 Å
H ×4; neighbours 1 B at 1.27 Å, 3 Tb at 2.32–2.35 Å
H ×4; neighbours 1 B at 1.28 Å, 3 Tb at 2.27–2.29 Å
H ×8; neighbours 1 B at 1.25 Å, 3 Tb at 2.31–2.41 Å
H ×4; neighbours 1 B at 1.26 Å, 3 Tb at 2.28–2.38 Å
H ×4; neighbours 1 B at 1.25 Å, 3 Tb at 2.32–2.46 Å
Volume 45.1 Å³ per formula unit, formation energy -0.241 eV/atom

### MgFe4O8
Space group Pm (No. 6), 13 atoms in the conventional cell
Cell: a = 5.091 Å, b = 2.930 Å, c = 9.045 Å, β = 91.71 °
Mg ×1; neighbours 6 O at 1.92–2.32 Å
Fe ×1; neighbours 6 O at 1.89–2.15 Å
Fe ×1; neighbours 6 O at 1.98–2.07 Å
Fe ×1; neighbours 6 O at 1.77–2.01 Å
Fe ×1; neighbours 6 O at 1.91–2.14 Å
O ×1; neighbours 3 Fe at 2.01–2.02 Å, 2 Mg at 2.32 Å
O ×1; neighbours 3 Fe at 1.89–1.91 Å
O ×1; neighbours 3 Fe at 1.91–1.94 Å
O ×1; neighbours 3 Fe at 1.89–1.98 Å, 1 Mg at 2.12 Å
O ×1; neighbours 3 Fe at 1.86–2.15 Å
O ×1; neighbours 2 Mg at 1.98 Å, 3 Fe at 2.07–2.14 Å
O ×1; neighbours 3 Fe at 1.77–2.04 Å
O ×1; neighbours 1 Mg at 1.92 Å, 3 Fe at 1.98–2.03 Å
Volume 134.8 Å³ per formula unit, formation energy -1.651 eV/atom

### La3Rh3Si2
Space group Pnma (No. 62), 32 atoms in the conventional cell
Cell: a = 7.770 Å, b = 14.988 Å, c = 5.827 Å
La ×8; neighbours 7 Rh at 3.01–3.48 Å, 4 Si at 3.14–3.40 Å, 7 La at 3.63–4.25 Å
La ×4; neighbours 5 Rh at 2.86–3.45 Å, 4 Si at 3.17–3.26 Å, 8 La at 3.63–4.19 Å
Si ×8; neighbours 4 Rh at 2.40–2.62 Å, 6 La at 3.14–3.40 Å
Rh ×8; neighbours 3 Si at 2.40–2.44 Å, 3 Rh at 2.96–3.43 Å, 6 La at 3.01–3.48 Å
Rh ×4; neighbours 2 Si at 2.62 Å, 7 La at 2.86–3.45 Å
Volume 169.6 Å³ per formula unit, formation energy -0.891 eV/atom

### ThCu6
Space group Pnma (No. 62), 28 atoms in the conventional cell
Cell: a = 8.051 Å, b = 5.055 Å, c = 10.096 Å
Th ×4; neighbours 19 Cu at 2.89–3.37 Å, 6 Th at 4.80–5.06 Å
Cu ×8; neighbours 9 Cu at 2.44–2.69 Å, 3 Th at 3.10–3.29 Å
Cu ×4; neighbours 10 Cu at 2.50–3.06 Å, 4 Th at 3.10–3.37 Å
Cu ×4; neighbours 9 Cu at 2.46–2.75 Å, 3 Th at 3.16–3.24 Å
Cu ×4; neighbours 8 Cu at 2.47–3.06 Å, 3 Th at 2.92 Å
Cu ×4; neighbours 9 Cu at 2.44–2.99 Å, 3 Th at 2.89–2.99 Å
Volume 102.7 Å³ per formula unit, formation energy -0.140 eV/atom

### BaAl2Si2O10
Space group P31m (No. 157), 15 atoms in the conventional cell
Cell: a = 5.295 Å, c = 7.867 Å
Ba ×1; neighbours 14 O at 2.57–3.49 Å
Al ×2; neighbours 4 O at 1.73–1.75 Å
Si ×2; neighbours 4 O at 1.56–1.66 Å
O ×2; neighbours 1 Si at 1.56 Å, 1 Al at 1.75 Å
O ×3; neighbours 2 Al at 1.73 Å, 2 Ba at 2.57–3.49 Å
O ×3; neighbours 2 Si at 1.66 Å, 2 Ba at 3.23 Å
O ×1; neighbours 1 O at 1.20 Å, 1 Ba at 3.43 Å
O ×1; neighbours 1 O at 1.20 Å, 1 Ba at 3.24 Å
Volume 191.0 Å³ per formula unit, formation energy -2.897 eV/atom